Relaxed crystal structures (calculated, ±1.2 kcal/mol per atom)

TmPd3B
Space group Pm-3m (No. 221), 5 atoms in the conventional cell
Cell: a = 4.243 Å
Tm ×1 at 0.0000 0.0000 0.0000
B ×1 at 0.5000 0.5000 0.5000
Pd ×3 at 0.5000 0.0000 0.5000
Volume 76.4 Å³ per formula unit, formation energy -75 kcal/mol
Same arrangement of atoms: CePd3B, ErRh3B

YbPd3B
Space group Pm-3m (No. 221), 5 atoms in the conventional cell
Cell: a = 4.249 Å
Yb ×1 at 0.5000 0.5000 0.5000
B ×1 at 0.0000 0.0000 0.0000
Pd ×3 at 0.0000 0.5000 0.0000
Volume 76.7 Å³ per formula unit, formation energy -65 kcal/mol
Same arrangement of atoms: CeRh3C

PrB4
Space group P4/mbm (No. 127), 20 atoms in the conventional cell
Cell: a = 7.209 Å, c = 4.095 Å
Pr ×4 at 0.6842 0.1842 0.0000
B ×8 at 0.4616 0.3252 0.5000
B ×4 at 0.0000 0.0000 0.2041
B ×4 at 0.0876 0.5876 0.5000
Volume 53.2 Å³ per formula unit, formation energy -74 kcal/mol
Same arrangement of atoms: SmB4, NpB4, DyB4, ErB4


Relaxed crystal structure (±5 kJ/mol per atom)

### PrRu3B2
Space group P6/mmm (No. 191), 6 atoms in the conventional cell
Cell: a = 5.524 Å, c = 3.010 Å
Pr ×1 at 0.0000 0.0000 0.0000
B ×2 at 0.6667 0.3333 0.0000
Ru ×3 at 0.0000 0.5000 0.5000
Volume 79.5 Å³ per formula unit, formation energy −237 kJ/mol
Same arrangement of atoms: LaRu3B2, UOs3B2, CeIr3B2, PuOs3B2